# Relaxed crystal structures (computed, ±0.04 eV per atom)

TiS
Space group P-6m2 (No. 187), 2 atoms in the conventional cell
Cell: a = 3.250 Å, c = 3.210 Å
Ti ×1 at 0.3333 0.6667 0.5000; neighbours 6 S at 2.47 Å
S ×1 at 0.6667 0.3333 0.0000; neighbours 6 Ti at 2.47 Å
Volume 29.4 Å³ per formula unit

ThSe
Space group Pm-3m (No. 221), 2 atoms in the conventional cell
Cell: a = 3.627 Å
Th ×1 at 0.0000 0.0000 0.0000; neighbours 8 Se at 3.14 Å
Se ×1 at 0.5000 0.5000 0.5000; neighbours 8 Th at 3.14 Å
Volume 47.7 Å³ per formula unit, formation energy -3.21 eV per formula unit
Same arrangement of atoms: MnS, CsBr, HfN, HoN


# Relaxed crystal structures (±0.05 eV per atom)

Na5Mg2Ga2P3S3O24
Space group P1 (No. 1), 117 atoms in the conventional cell
Cell: a = 8.602 Å, b = 8.620 Å, c = 21.439 Å, α = 88.60 °, β = 89.15 °, γ = 60.23 °
Na: neighbours 6 to 9 O at 2.26–3.04 Å
Mg: neighbours 6 O at 1.94–2.32 Å
Ga: neighbours 6 O at 1.85–2.24 Å
P: neighbours 4 O at 1.49–1.57 Å
S: neighbours 4 O at 1.43–1.50 Å
O: neighbours 0 to 1 P at 1.49–1.57 Å, 0 to 1 Mg at 1.94–2.32 Å, 0 to 1 S at 1.43–1.50 Å, 0 to 3 Na at 2.26–3.04 Å, 0 to 1 Ga at 1.85–2.24 Å
Volume 459.8 Å³ per formula unit, formation energy -90.62 eV per formula unit

ZnP4O11
Space group P-1 (No. 2), 64 atoms in the conventional cell
Cell: a = 9.086 Å, b = 9.148 Å, c = 10.551 Å, α = 109.12 °, β = 108.18 °, γ = 90.85 °
Zn ×2 at 0.7447 0.7168 0.9783; neighbours 6 O at 1.99–2.22 Å
Zn ×2 at 0.2267 0.7723 0.5019; neighbours 6 O at 2.03–2.23 Å
P ×2 at 0.9041 0.5964 0.2414; neighbours 4 O at 1.47–1.63 Å
P ×2 at 0.7606 0.9252 0.6139; neighbours 4 O at 1.46–1.58 Å
P ×2 at 0.4340 0.7473 0.0723; neighbours 4 O at 1.46–1.57 Å
P ×2 at 0.9035 0.2710 0.0896; neighbours 4 O at 1.45–1.58 Å
P ×2 at 0.7378 0.5851 0.4450; neighbours 4 O at 1.45–1.58 Å
P ×2 at 0.5556 0.9122 0.7749; neighbours 4 O at 1.47–1.62 Å
P ×2 at 0.4144 0.6107 0.2876; neighbours 4 O at 1.46–1.62 Å
P ×2 at 0.9100 0.0485 0.2459; neighbours 4 O at 1.47–1.62 Å
O ×2 at 0.8105 0.8977 0.1790; neighbours 1 P at 1.47 Å, 1 Zn at 2.11 Å
O ×2 at 0.7580 0.9861 0.5021; neighbours 1 P at 1.46 Å, 1 Zn at 2.23 Å
O ×2 at 0.9118 0.9761 0.7487; neighbours 2 P at 1.57–1.62 Å
O ×2 at 0.4845 0.9260 0.1328; neighbours 2 P at 1.55–1.60 Å
O ×2 at 0.7946 0.5874 0.1023; neighbours 1 P at 1.47 Å, 1 Zn at 1.99 Å
O ×2 at 0.8159 0.6423 0.3563; neighbours 2 P at 1.54–1.60 Å
O ×2 at 0.9206 0.4148 0.2257; neighbours 2 P at 1.56–1.63 Å
O ×2 at 0.6281 0.9747 0.6771; neighbours 2 P at 1.56–1.62 Å
O ×2 at 0.7383 0.7409 0.5677; neighbours 2 P at 1.58 Å
O ×2 at 0.4878 0.6906 0.2007; neighbours 2 P at 1.55–1.62 Å
O ×2 at 0.9683 0.7420 0.9658; neighbours 1 P at 1.45 Å, 1 Zn at 2.09 Å
O ×2 at 0.2508 0.7283 0.0317; neighbours 2 P at 1.57 Å
O ×2 at 0.8076 0.4672 0.5003; neighbours 1 P at 1.45 Å, 1 Zn at 2.20 Å
O ×2 at 0.8601 0.1312 0.1281; neighbours 2 P at 1.54–1.61 Å
O ×2 at 0.6832 0.8598 0.8684; neighbours 1 P at 1.47 Å, 1 Zn at 1.99 Å
O ×2 at 0.5632 0.5317 0.3519; neighbours 2 P at 1.55–1.61 Å
O ×2 at 0.3916 0.7385 0.4053; neighbours 1 P at 1.47 Å, 1 Zn at 2.03 Å
O ×2 at 0.5044 0.3272 0.0418; neighbours 1 P at 1.46 Å, 1 Zn at 2.22 Å
O ×2 at 0.9221 0.1613 0.3870; neighbours 1 P at 1.48 Å, 1 Zn at 2.03 Å
O ×2 at 0.9432 0.3067 0.6925; neighbours 1 P at 1.47 Å, 1 Zn at 2.03 Å
O ×2 at 0.4058 0.8135 0.6883; neighbours 1 P at 1.47 Å, 1 Zn at 2.04 Å
O ×2 at 0.2898 0.4831 0.1914; neighbours 1 P at 1.46 Å, 1 Zn at 2.03 Å
Volume 195.1 Å³ per formula unit, formation energy -37.19 eV per formula unit

NaCaLaSeO6
Space group F-43m (No. 216), 40 atoms in the conventional cell
Cell: a = 7.878 Å
Na ×4 at 0.7500 0.7500 0.7500; neighbours 12 O at 2.79 Å
Ca ×4 at 0.0000 0.0000 0.5000; neighbours 6 O at 2.17 Å
La ×4 at 0.7500 0.7500 0.2500; neighbours 12 O at 2.79 Å
Se ×4 at 0.5000 0.0000 0.5000; neighbours 6 O at 1.77 Å
O ×24 at 0.2244 0.5000 0.5000; neighbours 1 Se at 1.77 Å, 1 Ca at 2.17 Å, 2 La at 2.79 Å, 2 Na at 2.79 Å
Volume 122.2 Å³ per formula unit, formation energy -22.70 eV per formula unit
Same arrangement of atoms: KPrYSbO6, KTbSnWO6, LiBaPrTeO6, BaSrPrVO6

SrMg14W
Space group P-6m2 (No. 187), 16 atoms in the conventional cell
Cell: a = 6.452 Å, c = 10.289 Å
Sr ×1 at 0.6667 0.3333 0.0000; neighbours 12 Mg at 3.23–3.36 Å
Mg ×3 at 0.6822 0.8411 0.0000; neighbours 10 Mg at 3.08–3.38 Å, 2 Sr at 3.23 Å
Mg ×3 at 0.6574 0.8287 0.5000; neighbours 10 Mg at 3.01–3.32 Å, 2 W at 3.23 Å
Mg ×6 at 0.8295 0.1705 0.2744; neighbours 1 W at 2.95 Å, 10 Mg at 3.01–3.37 Å, 1 Sr at 3.36 Å
Mg ×2 at 0.3333 0.6667 0.2348; neighbours 12 Mg at 3.10–3.27 Å
W ×1 at 0.6667 0.3333 0.5000; neighbours 12 Mg at 2.95–3.23 Å
Volume 370.9 Å³ per formula unit, formation energy 3.47 eV per formula unit
Same arrangement of atoms: RbMg14Cd, Mg14WAl, Mg14CoCd, Mg14YZr

NaMgMnO2
Space group P1 (No. 1), 5 atoms in the conventional cell
Cell: a = 2.874 Å, b = 5.330 Å, c = 5.340 Å, α = 61.52 °, β = 89.69 °, γ = 89.62 °
Na ×1 at 0.5010 0.1816 0.3161; neighbours 3 O at 2.28–3.00 Å
Mg ×1 at 0.9984 0.5018 0.6087; neighbours 4 O at 2.03 Å
Mn ×1 at 0.0014 0.8786 0.9956; neighbours 4 O at 2.11–2.14 Å
O ×1 at 0.5009 0.1908 0.7493; neighbours 2 Mg at 2.05 Å, 2 Mn at 2.11 Å, 2 Na at 2.34–3.00 Å
O ×1 at 0.4982 0.7472 0.3304; neighbours 2 Mg at 2.03 Å, 2 Mn at 2.13 Å, 1 Na at 2.28 Å
Volume 71.9 Å³ per formula unit, formation energy -8.61 eV per formula unit

Ca7MnN6
Space group Pbcn (No. 60), 56 atoms in the conventional cell
Cell: a = 10.792 Å, b = 6.259 Å, c = 12.901 Å
Ca ×8 at 0.5405 0.7268 0.9782; neighbours 5 N at 2.38–3.20 Å
Ca ×8 at 0.7309 0.8559 0.6269; neighbours 5 N at 2.39–2.69 Å
Ca ×8 at 0.7971 0.6112 0.8784; neighbours 5 N at 2.32–2.85 Å
Ca ×4 at 0.5000 0.4498 0.7500; neighbours 4 N at 2.43–2.47 Å
Mn ×4 at 0.5000 0.9427 0.7500; neighbours 4 N at 1.87–1.89 Å
N ×8 at 0.6276 0.7568 0.7930; neighbours 1 Mn at 1.89 Å, 5 Ca at 2.32–2.61 Å
N ×8 at 0.6670 0.5968 0.5023; neighbours 6 Ca at 2.39–2.49 Å
N ×8 at 0.9410 0.6304 0.6489; neighbours 1 Mn at 1.87 Å, 6 Ca at 2.38–3.20 Å
Volume 217.8 Å³ per formula unit, formation energy -11.33 eV per formula unit